# Relaxed crystal structures (computed, ±0.03 eV per atom)

Na2Y2Nb6Si7S5O48
Space group P1 (No. 1), 210 atoms in the conventional cell
Cell: a = 8.794 Å, b = 15.150 Å, c = 22.884 Å, α = 90.22 °, β = 90.06 °, γ = 90.11 °
Na: neighbours 5 to 6 O at 2.28–3.01 Å
Y: neighbours 6 O at 2.07–2.43 Å
Nb: neighbours 6 O at 1.81–2.24 Å
Si: neighbours 4 O at 1.55–1.69 Å
S: neighbours 4 O at 1.44–1.51 Å
O: neighbours 0 to 1 Si at 1.55–1.69 Å, 0 to 1 Y at 2.07–2.43 Å, 0 to 1 Na at 2.28–3.01 Å, 0 to 1 Nb at 1.81–2.24 Å, 0 to 1 S at 1.44–1.51 Å
Volume 1016.3 Å³ per formula unit, formation energy -182.08 eV per formula unit

Na4Y3NbSi3S3O24
Space group P1 (No. 1), 114 atoms in the conventional cell
Cell: a = 9.007 Å, b = 9.022 Å, c = 23.142 Å, α = 89.31 °, β = 89.32 °, γ = 60.42 °
Na: neighbours 5 to 7 O at 2.23–3.02 Å
Y: neighbours 6 to 7 O at 2.08–2.64 Å
Nb: neighbours 6 O at 1.83–2.28 Å
Si: neighbours 4 O at 1.56–1.71 Å
S: neighbours 4 O at 1.44–1.50 Å
O: neighbours 0 to 1 Si at 1.56–1.71 Å, 0 to 2 Y at 2.08–2.64 Å, 0 to 3 Na at 2.23–3.02 Å, 0 to 1 S at 1.44–1.50 Å, 0 to 1 Nb at 1.83–2.28 Å
Volume 545.1 Å³ per formula unit, formation energy -102.31 eV per formula unit

Na2Y4Nb4Si5S7O48
Space group P1 (No. 1), 210 atoms in the conventional cell
Cell: a = 8.807 Å, b = 15.103 Å, c = 23.298 Å, α = 90.20 °, β = 90.30 °, γ = 90.33 °
Na: neighbours 4 to 6 O at 2.23–2.85 Å
Y: neighbours 6 to 7 O at 2.05–3.04 Å
Nb: neighbours 6 O at 1.81–2.26 Å
Si: neighbours 4 O at 1.55–1.76 Å
S: neighbours 4 O at 1.43–1.51 Å
O: neighbours 0 to 1 Si at 1.55–1.76 Å, 0 to 2 Y at 2.05–3.04 Å, 0 to 1 Na at 2.23–2.85 Å, 0 to 1 Nb at 1.81–2.26 Å, 0 to 1 S at 1.43–1.51 Å
Volume 1032.9 Å³ per formula unit, formation energy -176.64 eV per formula unit

Na10Y6Nb2Si7S5O48
Space group P1 (No. 1), 234 atoms in the conventional cell
Cell: a = 9.038 Å, b = 15.773 Å, c = 22.530 Å, α = 89.83 °, β = 89.96 °, γ = 89.95 °
Na: neighbours 4 to 9 O at 2.25–3.05 Å
Y: neighbours 6 to 8 O at 2.07–3.14 Å
Nb: neighbours 6 O at 1.84–2.25 Å
Si: neighbours 4 O at 1.58–1.73 Å
S: neighbours 4 O at 1.44–1.51 Å
O: neighbours 0 to 1 Si at 1.58–1.73 Å, 0 to 2 Y at 2.07–3.14 Å, 0 to 3 Na at 2.25–3.05 Å, 0 to 1 S at 1.44–1.51 Å, 0 to 1 Nb at 1.84–2.25 Å
Volume 1070.7 Å³ per formula unit, formation energy -214.33 eV per formula unit

Na6Y2Nb6Si9S3O48
Space group P1 (No. 1), 222 atoms in the conventional cell
Cell: a = 8.919 Å, b = 15.348 Å, c = 22.337 Å, α = 89.79 °, β = 89.92 °, γ = 89.97 °
Na: neighbours 5 to 8 O at 2.27–3.04 Å
Y: neighbours 6 O at 2.09–2.47 Å
Nb: neighbours 6 O at 1.83–2.39 Å
Si: neighbours 4 O at 1.57–1.71 Å
S: neighbours 4 O at 1.44–1.52 Å
O: neighbours 0 to 1 Si at 1.57–1.71 Å, 0 to 1 Nb at 1.83–2.39 Å, 0 to 1 S at 1.44–1.52 Å, 0 to 1 Y at 2.09–2.47 Å, 0 to 3 Na at 2.27–3.04 Å
Volume 1019.2 Å³ per formula unit, formation energy -202.88 eV per formula unit

Na6Y6Nb2Si5S7O48
Space group P1 (No. 1), 222 atoms in the conventional cell
Cell: a = 8.972 Å, b = 15.276 Å, c = 23.292 Å, α = 91.26 °, β = 90.13 °, γ = 90.10 °
Na: neighbours 4 to 8 O at 2.24–3.02 Å
Y: neighbours 6 to 7 O at 2.04–2.99 Å
Nb: neighbours 6 O at 1.80–2.28 Å
Si: neighbours 4 O at 1.57–1.79 Å
S: neighbours 4 O at 1.44–1.54 Å
O: neighbours 0 to 1 Si at 1.57–1.79 Å, 0 to 2 Y at 2.04–2.99 Å, 0 to 1 S at 1.44–1.54 Å, 0 to 3 Na at 2.24–3.02 Å, 0 to 1 Nb at 1.80–2.28 Å
Volume 1063.8 Å³ per formula unit, formation energy -193.60 eV per formula unit

* * *

# Relaxed crystal structure (±0.7 kcal/mol per atom)

Na30Zn8Nb16Si27S9O144
Space group P1 (No. 1), 234 atoms in the conventional cell
Cell: a = 8.882 Å, b = 15.381 Å, c = 21.919 Å, α = 89.33 °, β = 89.68 °, γ = 89.87 °
Na: neighbours 5 to 8 O at 2.20–3.03 Å
Nb: neighbours 6 O at 1.84–2.26 Å
Zn: neighbours 4 to 6 O at 1.87–2.30 Å
Si: neighbours 4 O at 1.54–1.71 Å
S: neighbours 4 O at 1.43–1.52 Å
O: neighbours 0 to 1 S at 1.43–1.52 Å, 0 to 1 Zn at 1.87–2.30 Å, 0 to 3 Na at 2.20–3.03 Å, 0 to 1 Si at 1.54–1.71 Å, 0 to 1 Nb at 1.84–2.26 Å
Volume 2994.2 Å³ per formula unit, formation energy −13757 kcal/mol